Crystal structure (calculated, from a machine-learned potential, ±1.2 kcal/mol per atom)

CsAgH12C4N2S4O8
Space group C2/c (No. 15), 128 atoms in the conventional cell
Cell: a = 19.331 Å, b = 5.392 Å, c = 16.098 Å, β = 117.18 °
Cs ×4; neighbours 8 O at 3.01–3.39 Å
Ag ×4; neighbours 2 N at 2.13 Å
H ×8; neighbours 1 C at 1.09 Å
H ×8; neighbours 1 C at 1.09 Å
H ×8; neighbours 1 C at 1.09 Å
H ×8; neighbours 1 C at 1.09 Å
H ×8; neighbours 1 C at 1.09 Å
H ×8; neighbours 1 C at 1.09 Å
C ×8; neighbours 3 H at 1.09 Å, 1 S at 1.75 Å
C ×8; neighbours 3 H at 1.09 Å, 1 S at 1.76 Å
S ×8; neighbours 2 O at 1.44 Å, 1 N at 1.62 Å, 1 C at 1.75 Å
S ×8; neighbours 2 O at 1.44 Å, 1 N at 1.61 Å, 1 C at 1.76 Å
N ×8; neighbours 2 S at 1.61–1.62 Å, 1 Ag at 2.13 Å
O ×8; neighbours 1 S at 1.44 Å, 1 Cs at 3.01 Å
O ×8; neighbours 1 S at 1.44 Å
O ×8; neighbours 1 S at 1.45 Å, 2 Cs at 3.13–3.20 Å
O ×8; neighbours 1 S at 1.44 Å, 1 Cs at 3.39 Å
Volume 373.2 Å³ per formula unit, formation energy -463 kcal/mol